## Relaxed crystal structures (calculated, ±1.5 kcal/mol per atom)

Ag2CaO4
Space group C2/c (No. 15), 56 atoms in the conventional cell
Cell: a = 3.438 Å, b = 21.778 Å, c = 9.734 Å, β = 92.38 °
Ca ×4; neighbours 8 O at 2.34–2.67 Å
Ca ×4; neighbours 8 O at 2.30–2.86 Å
Ag ×8; neighbours 4 O at 1.98–2.00 Å
Ag ×8; neighbours 6 O at 1.99–2.72 Å
O ×8; neighbours 2 Ag at 1.98–2.00 Å, 2 Ca at 2.30–2.65 Å
O ×8; neighbours 3 Ag at 1.99–2.72 Å, 2 Ca at 2.34–2.67 Å
O ×8; neighbours 3 Ag at 1.98–2.65 Å, 2 Ca at 2.54–2.86 Å
O ×4; neighbours 2 Ag at 1.99 Å, 2 Ca at 2.35 Å
O ×4; neighbours 2 Ag at 2.01 Å, 2 Ca at 2.34 Å
Volume 91.0 Å³ per formula unit, formation energy -159 kcal/mol

---

Sc4N2S3
Space group Pnnm (No. 58), 18 atoms in the conventional cell
Cell: a = 6.329 Å, b = 13.554 Å, c = 3.528 Å
Sc ×4; neighbours 2 N at 2.05–2.08 Å, 4 S at 2.63–2.71 Å
Sc ×4; neighbours 2 N at 2.08 Å, 4 S at 2.61–2.79 Å
S ×2; neighbours 6 Sc at 2.71–2.79 Å
S ×4; neighbours 5 Sc at 2.61–2.67 Å
N ×4; neighbours 4 Sc at 2.05–2.08 Å
Volume 151.3 Å³ per formula unit, formation energy -420 kcal/mol

---

Nd3ZrSb5
Space group P6_3/mcm (No. 193), 18 atoms in the conventional cell
Cell: a = 9.379 Å, c = 6.233 Å
Nd ×6; neighbours 9 Sb at 3.19–3.31 Å, 6 Nd at 3.81–4.76 Å, 2 Zr at 3.92 Å
Zr ×2; neighbours 6 Sb at 2.93 Å, 2 Zr at 3.12 Å, 6 Nd at 3.92 Å
Sb ×6; neighbours 2 Zr at 2.93 Å, 5 Nd at 3.19–3.31 Å
Sb ×4; neighbours 2 Sb at 3.12 Å, 6 Nd at 3.31 Å
Volume 237.4 Å³ per formula unit, formation energy -245 kcal/mol

---

Bi4Ti3O12
Space group Aea2 (No. 41), 76 atoms in the conventional cell
Cell: a = 32.522 Å, b = 5.428 Å, c = 5.526 Å
Ti ×4; neighbours 6 O at 1.81–2.09 Å
Ti ×8; neighbours 6 O at 1.77–2.24 Å
Bi ×8; neighbours 6 O at 2.15–2.91 Å
Bi ×8; neighbours 8 O at 2.17–2.90 Å
O ×8; neighbours 2 Ti at 1.81–2.09 Å, 2 Bi at 2.55–2.79 Å
O ×8; neighbours 1 Ti at 1.77 Å, 2 Bi at 2.38–2.91 Å
O ×8; neighbours 4 Bi at 2.15–2.47 Å
O ×8; neighbours 2 Ti at 1.87–2.07 Å, 2 Bi at 2.32–2.85 Å
O ×8; neighbours 2 Ti at 1.96–2.24 Å, 2 Bi at 2.17–2.64 Å
O ×8; neighbours 2 Ti at 1.93–2.03 Å, 2 Bi at 2.20–2.90 Å
Volume 243.9 Å³ per formula unit, formation energy -965 kcal/mol

---

Li11V6O5F19
Space group P1 (No. 1), 41 atoms in the conventional cell
Cell: a = 4.882 Å, b = 5.507 Å, c = 15.821 Å, α = 80.76 °, β = 88.55 °, γ = 89.08 °
Li ×1; neighbours 4 F at 1.82–1.91 Å
Li ×1; neighbours 3 F at 1.82–2.00 Å, 1 O at 1.95 Å
Li ×1; neighbours 3 F at 1.81–1.87 Å, 1 O at 1.96 Å
Li ×1; neighbours 3 F at 1.82–1.94 Å, 1 O at 1.94 Å
Li ×1; neighbours 3 F at 1.82–1.96 Å, 1 O at 1.94 Å
Li ×1; neighbours 5 F at 1.86–2.16 Å
Li ×1; neighbours 4 F at 1.80–1.92 Å
Li ×1; neighbours 2 F at 1.82–1.86 Å, 2 O at 1.97–2.00 Å
Li ×1; neighbours 3 F at 1.81–1.99 Å, 1 O at 1.93 Å
Li ×1; neighbours 3 F at 1.83–1.94 Å, 1 O at 1.94 Å
Li ×1; neighbours 3 F at 1.82–2.01 Å, 1 O at 1.94 Å
V ×1; neighbours 2 O at 1.85–1.88 Å, 4 F at 1.98–2.19 Å
V ×1; neighbours 1 O at 1.88 Å, 5 F at 1.88–2.06 Å
V ×1; neighbours 2 O at 1.92–1.94 Å, 4 F at 1.97–2.07 Å
V ×1; neighbours 2 O at 1.92 Å, 4 F at 1.95–2.05 Å
V ×1; neighbours 2 O at 1.83–1.87 Å, 4 F at 2.01–2.15 Å
V ×1; neighbours 1 O at 1.89 Å, 5 F at 1.90–2.05 Å
O ×1; neighbours 2 V at 1.87 Å, 2 Li at 1.96–2.00 Å
O ×1; neighbours 2 V at 1.92 Å, 2 Li at 1.94 Å
O ×1; neighbours 2 V at 1.83–1.85 Å, 1 Li at 1.97 Å
O ×1; neighbours 2 V at 1.92–1.94 Å, 2 Li at 1.94 Å
O ×1; neighbours 2 V at 1.88–1.89 Å, 2 Li at 1.93–1.95 Å
F ×1; neighbours 1 Li at 1.94 Å, 2 V at 2.01 Å
F ×1; neighbours 2 Li at 1.91 Å, 2 V at 2.15–2.19 Å
F ×1; neighbours 2 Li at 1.82 Å, 1 V at 1.97 Å
F ×1; neighbours 2 Li at 1.81–1.90 Å, 1 V at 1.88 Å
F ×1; neighbours 2 Li at 1.82 Å, 1 V at 2.06 Å
F ×1; neighbours 3 Li at 1.82–1.94 Å, 1 V at 2.00 Å
F ×1; neighbours 2 Li at 1.82–1.86 Å, 1 V at 1.96 Å
F ×1; neighbours 2 Li at 1.81–2.00 Å, 1 V at 1.98 Å
F ×1; neighbours 2 Li at 1.99–2.00 Å, 2 V at 2.03 Å
F ×1; neighbours 2 V at 2.02–2.06 Å, 1 Li at 2.16 Å
F ×1; neighbours 1 Li at 1.87 Å, 2 V at 2.05–2.10 Å
F ×1; neighbours 2 Li at 1.82 Å, 1 V at 1.95 Å
F ×1; neighbours 2 Li at 1.84–1.88 Å, 1 V at 1.98 Å
F ×1; neighbours 2 Li at 1.86–2.02 Å, 1 V at 1.90 Å
F ×1; neighbours 3 Li at 1.80–1.91 Å, 1 V at 2.02 Å
F ×1; neighbours 2 Li at 1.81–1.85 Å, 1 V at 1.98 Å
F ×1; neighbours 3 Li at 1.82–1.87 Å, 1 V at 2.01 Å
F ×1; neighbours 2 Li at 1.96–2.01 Å, 2 V at 2.05–2.07 Å
F ×1; neighbours 2 V at 1.95 Å
Volume 419.6 Å³ per formula unit, formation energy -2829 kcal/mol

---

Bi3Ir3O11
Space group Pn-3 (No. 201), 68 atoms in the conventional cell
Cell: a = 9.335 Å
Bi ×4; neighbours 8 O at 2.39–2.44 Å
Bi ×8; neighbours 9 O at 2.23–2.72 Å
Ir ×12; neighbours 6 O at 1.96–1.99 Å
O ×24; neighbours 2 Ir at 1.96–1.98 Å, 2 Bi at 2.44–2.72 Å
O ×12; neighbours 2 Ir at 1.99 Å, 2 Bi at 2.72 Å
O ×8; neighbours 4 Bi at 2.23–2.39 Å
Volume 203.4 Å³ per formula unit, formation energy -393 kcal/mol

---

NpScRu2
Space group Fm-3m (No. 225), 16 atoms in the conventional cell
Cell: a = 6.561 Å
Np ×4; neighbours 8 Ru at 2.84 Å, 6 Sc at 3.28 Å, 12 Np at 4.64 Å
Sc ×4; neighbours 8 Ru at 2.84 Å, 6 Np at 3.28 Å
Ru ×8; neighbours 4 Np at 2.84 Å, 4 Sc at 2.84 Å, 6 Ru at 3.28 Å
Volume 70.6 Å³ per formula unit, formation energy -37 kcal/mol

---

CaLaCrSbO6
Space group P1 (No. 1), 20 atoms in the conventional cell
Cell: a = 5.629 Å, b = 5.826 Å, c = 7.729 Å, α = 90.26 °, β = 90.06 °, γ = 94.54 °
Ca ×1; neighbours 8 O at 2.35–2.82 Å
Ca ×1; neighbours 8 O at 2.36–2.77 Å
La ×1; neighbours 9 O at 2.40–3.34 Å, 1 Sb at 3.26 Å
La ×1; neighbours 9 O at 2.39–3.32 Å, 1 Sb at 3.26 Å
Cr ×1; neighbours 6 O at 2.05–2.44 Å
Cr ×1; neighbours 6 O at 2.04–2.44 Å
Sb ×1; neighbours 6 O at 1.96–1.99 Å, 1 La at 3.26 Å
Sb ×1; neighbours 6 O at 1.96–2.01 Å, 1 La at 3.26 Å
O ×1; neighbours 1 Sb at 1.98 Å, 1 Cr at 2.04 Å, 2 La at 2.42–3.32 Å, 1 Ca at 2.48 Å
O ×1; neighbours 1 Sb at 1.98 Å, 1 Cr at 2.06 Å, 1 La at 2.43 Å, 2 Ca at 2.77 Å
O ×1; neighbours 1 Sb at 1.99 Å, 1 Cr at 2.05 Å, 1 La at 2.42 Å, 2 Ca at 2.72–2.82 Å
O ×1; neighbours 1 Sb at 1.97 Å, 1 Ca at 2.36 Å, 1 Cr at 2.44 Å, 2 La at 2.60–2.72 Å
O ×1; neighbours 1 Sb at 1.96 Å, 1 Ca at 2.35 Å, 1 Cr at 2.44 Å, 2 La at 2.62–2.66 Å
O ×1; neighbours 1 Sb at 1.99 Å, 1 Cr at 2.06 Å, 1 Ca at 2.36 Å, 1 La at 2.43 Å
O ×1; neighbours 1 Sb at 1.99 Å, 1 Cr at 2.05 Å, 1 Ca at 2.38 Å, 2 La at 2.40–3.34 Å
O ×1; neighbours 1 Sb at 1.96 Å, 1 Cr at 2.31 Å, 1 La at 2.39 Å, 2 Ca at 2.59–2.65 Å
O ×1; neighbours 1 Sb at 1.96 Å, 1 Cr at 2.36 Å, 1 La at 2.39 Å, 2 Ca at 2.57–2.70 Å
O ×1; neighbours 1 Sb at 2.01 Å, 1 Cr at 2.07 Å, 1 Ca at 2.44 Å, 2 La at 2.77 Å
O ×1; neighbours 1 Sb at 1.99 Å, 1 Cr at 2.08 Å, 1 Ca at 2.41 Å, 2 La at 2.76–2.82 Å
O ×1; neighbours 1 Sb at 1.98 Å, 1 Cr at 2.04 Å, 1 Ca at 2.36 Å, 1 La at 2.55 Å
Volume 126.3 Å³ per formula unit, formation energy -615 kcal/mol